## Relaxed crystal structures (computed, from a machine-learned potential, ±0.03 eV/atom)

### Na5Ti16O32
Space group P1 (No. 1), 53 atoms in the conventional cell
Cell: a = 5.868 Å, b = 9.415 Å, c = 11.292 Å, α = 89.30 °, β = 89.94 °, γ = 89.99 °
Na ×1 at 0.3660 0.8657 0.4195; neighbours 7 O at 2.20–2.93 Å
Na ×1 at 0.6339 0.6006 0.9270; neighbours 5 O at 2.29–3.03 Å
Na ×1 at 0.1188 0.4122 0.1006; neighbours 6 O at 2.28–2.81 Å
Na ×1 at 0.1149 0.1116 0.5785; neighbours 6 O at 2.19–3.04 Å
Na ×1 at 0.6205 0.1112 0.5754; neighbours 5 O at 2.22–2.99 Å
Ti ×1 at 0.1061 0.9790 0.8788; neighbours 6 O at 1.91–2.13 Å, 1 Ti at 2.77 Å
Ti ×1 at 0.6339 0.9801 0.8802; neighbours 6 O at 1.92–2.11 Å, 1 Ti at 2.77 Å
Ti ×1 at 0.3644 0.7629 0.6772; neighbours 6 O at 1.85–2.17 Å
Ti ×1 at 0.8661 0.7695 0.6498; neighbours 6 O at 1.84–2.12 Å
Ti ×1 at 0.1296 0.7353 0.1520; neighbours 6 O at 1.83–2.12 Å
Ti ×1 at 0.6308 0.7347 0.1697; neighbours 6 O at 1.88–2.09 Å
Ti ×1 at 0.8767 0.5206 0.3807; neighbours 6 O at 1.94–2.11 Å, 1 Ti at 2.84 Å
Ti ×1 at 0.3601 0.5172 0.3788; neighbours 6 O at 1.90–2.07 Å, 1 Ti at 2.84 Å
Ti ×1 at 0.1292 0.4825 0.6220; neighbours 6 O at 1.90–2.11 Å, 1 Ti at 2.82 Å
Ti ×1 at 0.6092 0.4815 0.6174; neighbours 6 O at 1.93–2.10 Å, 1 Ti at 2.82 Å
Ti ×1 at 0.8695 0.2690 0.8355; neighbours 6 O at 1.86–2.06 Å
Ti ×1 at 0.3703 0.2624 0.8407; neighbours 6 O at 1.86–2.07 Å
Ti ×1 at 0.1233 0.2281 0.3374; neighbours 6 O at 1.87–2.12 Å
Ti ×1 at 0.6266 0.2410 0.3296; neighbours 6 O at 1.86–2.08 Å
Ti ×1 at 0.3746 0.0200 0.1177; neighbours 6 O at 1.91–2.11 Å, 1 Ti at 2.89 Å
Ti ×1 at 0.8669 0.0182 0.1229; neighbours 6 O at 1.89–2.10 Å, 1 Ti at 2.89 Å
O ×1 at 0.1181 0.8962 0.0391; neighbours 4 Ti at 1.96–2.11 Å
O ×1 at 0.6234 0.8925 0.0379; neighbours 4 Ti at 1.95–2.10 Å, 1 Na at 3.03 Å
O ×1 at 0.3722 0.8721 0.8125; neighbours 3 Ti at 1.85–2.01 Å
O ×1 at 0.8668 0.8676 0.8029; neighbours 3 Ti at 1.94–1.97 Å
O ×1 at 0.3711 0.8619 0.2250; neighbours 3 Ti at 1.91–2.04 Å, 1 Na at 2.20 Å
O ×1 at 0.8681 0.8600 0.2278; neighbours 3 Ti at 1.89–2.12 Å
O ×1 at 0.1240 0.8633 0.5926; neighbours 2 Ti at 1.86–1.94 Å, 2 Na at 2.34–2.41 Å
O ×1 at 0.6126 0.8618 0.5913; neighbours 2 Ti at 1.84–1.98 Å, 2 Na at 2.35–2.42 Å
O ×1 at 0.3748 0.6411 0.0917; neighbours 2 Ti at 1.83–1.96 Å, 2 Na at 2.44–2.63 Å
O ×1 at 0.8714 0.6379 0.0955; neighbours 2 Ti at 1.88 Å, 2 Na at 2.39–2.57 Å
O ×1 at 0.1221 0.6385 0.7267; neighbours 3 Ti at 1.90–2.12 Å
O ×1 at 0.6155 0.6375 0.7263; neighbours 3 Ti at 1.93–2.10 Å, 1 Na at 2.29 Å
O ×1 at 0.1302 0.6297 0.3052; neighbours 3 Ti at 1.90–1.99 Å, 1 Na at 2.93 Å
O ×1 at 0.6101 0.6298 0.3137; neighbours 3 Ti at 1.90–2.01 Å, 1 Na at 2.91 Å
O ×1 at 0.3666 0.6078 0.5362; neighbours 4 Ti at 1.98–2.17 Å, 1 Na at 2.75 Å
O ×1 at 0.8710 0.6046 0.5407; neighbours 4 Ti at 1.98–2.11 Å
O ×1 at 0.1247 0.3944 0.4619; neighbours 4 Ti at 2.00–2.12 Å, 1 Na at 2.96 Å
O ×1 at 0.6147 0.3977 0.4583; neighbours 4 Ti at 1.97–2.11 Å, 1 Na at 2.99 Å
O ×1 at 0.8697 0.3696 0.6855; neighbours 3 Ti at 1.93–2.00 Å
O ×1 at 0.3690 0.3603 0.6862; neighbours 3 Ti at 1.95 Å, 1 Na at 3.04 Å
O ×1 at 0.3645 0.3622 0.2716; neighbours 3 Ti at 1.91–2.03 Å, 1 Na at 2.45 Å
O ×1 at 0.8744 0.3630 0.2715; neighbours 3 Ti at 1.94–2.07 Å, 1 Na at 2.44 Å
O ×1 at 0.1204 0.3564 0.9044; neighbours 2 Ti at 1.86 Å, 1 Na at 2.28 Å
O ×1 at 0.6189 0.3602 0.9009; neighbours 2 Ti at 1.86 Å, 1 Na at 2.29 Å
O ×1 at 0.3706 0.1403 0.4134; neighbours 2 Ti at 1.87–2.01 Å, 3 Na at 2.36–2.59 Å
O ×1 at 0.8685 0.1482 0.4146; neighbours 2 Ti at 1.88–1.92 Å, 2 Na at 2.35–2.37 Å
O ×1 at 0.1164 0.1362 0.7709; neighbours 3 Ti at 1.91–2.07 Å, 1 Na at 2.19 Å
O ×1 at 0.6241 0.1369 0.7706; neighbours 3 Ti at 1.92–2.06 Å, 1 Na at 2.22 Å
O ×1 at 0.1214 0.1326 0.1914; neighbours 3 Ti at 1.89–2.01 Å, 1 Na at 2.81 Å
O ×1 at 0.6179 0.1323 0.1936; neighbours 3 Ti at 1.86–1.99 Å
O ×1 at 0.3710 0.1021 0.9560; neighbours 4 Ti at 1.97–2.13 Å
O ×1 at 0.8693 0.1066 0.9597; neighbours 4 Ti at 2.01–2.06 Å
Volume 623.8 Å³ per formula unit, formation energy −3.075 eV/atom

### NaTiO3
Space group Pm-3m (No. 221), 5 atoms in the conventional cell
Cell: a = 3.853 Å
Na ×1 at 0.0000 0.0000 0.0000; neighbours 12 O at 2.72 Å
Ti ×1 at 0.5000 0.5000 0.5000; neighbours 6 O at 1.93 Å
O ×3 at 0.5000 0.5000 0.0000; neighbours 2 Ti at 1.93 Å, 4 Na at 2.72 Å
Volume 57.2 Å³ per formula unit, formation energy −2.360 eV/atom

### Na3TiO6
Space group P1 (No. 1), 10 atoms in the conventional cell
Cell: a = 3.297 Å, b = 3.408 Å, c = 19.508 Å, α = 94.50 °, β = 91.41 °, γ = 90.01 °
Na ×1 at 0.6290 0.1895 0.6744; neighbours 5 O at 2.37–2.45 Å
Na ×1 at 0.9756 0.8241 0.9933; neighbours 9 O at 2.27–2.76 Å
Na ×1 at 0.4139 0.1978 0.3390; neighbours 4 O at 2.37 Å
Ti ×1 at 0.1657 0.2568 0.8440; neighbours 5 O at 1.80–2.36 Å
O ×1 at 0.1290 0.6882 0.6718; neighbours 4 Na at 2.37 Å
O ×1 at 0.9139 0.6977 0.3388; neighbours 4 Na at 2.37 Å
O ×1 at 0.1154 0.7728 0.8795; neighbours 2 Ti at 1.85 Å, 1 Na at 2.27 Å
O ×1 at 0.6389 0.2374 0.8002; neighbours 2 Ti at 1.80–1.92 Å, 1 Na at 2.45 Å
O ×1 at 0.5668 0.3027 0.9464; neighbours 1 O at 1.35 Å, 4 Na at 2.34–2.76 Å, 1 Ti at 2.36 Å
O ×1 at 0.4520 0.3330 0.0126; neighbours 1 O at 1.35 Å, 4 Na at 2.34–2.46 Å
Volume 218.5 Å³ per formula unit, formation energy −1.410 eV/atom

---

Na3Ti8O16
Space group Pm (No. 6), 27 atoms in the conventional cell
Cell: a = 9.153 Å, b = 2.937 Å, c = 10.655 Å, β = 90.07 °
Na ×1 at 0.7566 0.0000 0.3464
Na ×1 at 0.7442 0.5000 0.8472
Na ×1 at 0.2435 0.5000 0.6515
Ti ×1 at 0.4317 0.0000 0.3845
Ti ×1 at 0.9424 0.0000 0.1113
Ti ×1 at 0.5644 0.5000 0.6083
Ti ×1 at 0.0680 0.5000 0.8921
Ti ×1 at 0.4164 0.0000 0.8994
Ti ×1 at 0.9186 0.0000 0.6044
Ti ×1 at 0.5827 0.5000 0.1047
Ti ×1 at 0.0825 0.5000 0.3938
O ×1 at 0.2105 0.0000 0.8451
O ×1 at 0.7079 0.0000 0.6525
O ×1 at 0.7933 0.5000 0.1466
O ×1 at 0.2899 0.5000 0.3611
O ×1 at 0.1103 0.0000 0.5220
O ×1 at 0.6128 0.0000 0.9780
O ×1 at 0.8841 0.5000 0.4813
O ×1 at 0.3883 0.5000 0.0130
O ×1 at 0.4208 0.0000 0.5698
O ×1 at 0.9219 0.0000 0.9287
O ×1 at 0.5790 0.5000 0.4293
O ×1 at 0.0790 0.5000 0.0695
O ×1 at 0.0131 0.0000 0.2849
O ×1 at 0.5292 0.0000 0.2198
O ×1 at 0.9764 0.5000 0.7186
O ×1 at 0.4755 0.5000 0.7829
Volume 286.5 Å³ per formula unit, formation energy -3.046 eV/atom

---

Na2Ti2O5
Space group P2_1/c (No. 14), 36 atoms in the conventional cell
Cell: a = 5.594 Å, b = 12.160 Å, c = 10.707 Å, β = 121.41 °
Na ×4 at 0.9443 0.5277 0.6432
Na ×4 at 0.4067 0.9821 0.6171
Ti ×4 at 0.3920 0.6822 0.5764
Ti ×4 at 0.9981 0.8196 0.6809
O ×4 at 0.7668 0.6984 0.6354
O ×4 at 0.3540 0.5652 0.6547
O ×4 at 0.8122 0.9399 0.6107
O ×4 at 0.2497 0.8048 0.6185
O ×4 at 0.8063 0.3446 0.6213
Volume 155.4 Å³ per formula unit, formation energy -2.795 eV/atom

---

Na2TiO3
Space group C2/c (No. 15), 48 atoms in the conventional cell
Cell: a = 5.289 Å, b = 9.165 Å, c = 10.864 Å, β = 99.65 °
Na ×8 at 0.2366 0.0789 0.4996
Na ×4 at 0.2500 0.2500 0.0000
Na ×4 at 0.5000 0.4150 0.2500
Ti ×4 at 0.5000 0.2501 0.7500
Ti ×4 at 0.5000 0.0820 0.2500
O ×8 at 0.1536 0.1026 0.1473
O ×8 at 0.4120 0.0857 0.8515
O ×8 at 0.3456 0.2257 0.3510
Volume 64.9 Å³ per formula unit, formation energy -2.667 eV/atom

---

NaTi4O8
Space group P1 (No. 1), 39 atoms in the conventional cell
Cell: a = 5.968 Å, b = 7.009 Å, c = 10.279 Å, α = 101.44 °, β = 91.17 °, γ = 94.20 °
Na ×1 at 0.0264 0.4212 0.0696
Na ×1 at 0.7355 0.5715 0.6866
Na ×1 at 0.4575 0.5751 0.4171
Ti ×1 at 0.0095 0.9780 0.9940
Ti ×1 at 0.2531 0.0000 0.2487
Ti ×1 at 0.7389 0.0181 0.7558
Ti ×1 at 0.4908 0.0207 0.5105
Ti ×1 at 0.2533 0.3092 0.7949
Ti ×1 at 0.0167 0.2959 0.5386
Ti ×1 at 0.7768 0.2973 0.2992
Ti ×1 at 0.5235 0.2944 0.0462
Ti ×1 at 0.4930 0.6898 0.9567
Ti ×1 at 0.2251 0.7018 0.7067
Ti ×1 at 0.7300 0.7012 0.2054
Ti ×1 at 0.9809 0.7022 0.4517
O ×1 at 0.0223 0.1482 0.8604
O ×1 at 0.5273 0.1429 0.3550
O ×1 at 0.7651 0.1464 0.5983
O ×1 at 0.2656 0.1442 0.0940
O ×1 at 0.2891 0.1840 0.6095
O ×1 at 0.5308 0.1828 0.8546
O ×1 at 0.0360 0.1802 0.3449
O ×1 at 0.7796 0.1802 0.1026
O ×1 at 0.3131 0.4568 0.9754
O ×1 at 0.0406 0.4575 0.7357
O ×1 at 0.5501 0.4541 0.2222
O ×1 at 0.7823 0.4630 0.4740
O ×1 at 0.4416 0.5481 0.7754
O ×1 at 0.1883 0.5435 0.5298
O ×1 at 0.9620 0.5483 0.2743
O ×1 at 0.7143 0.5458 0.0216
O ×1 at 0.2209 0.8168 0.8979
O ×1 at 0.9708 0.8206 0.6473
O ×1 at 0.7225 0.8161 0.3933
O ×1 at 0.4750 0.8157 0.1442
O ×1 at 0.4810 0.8476 0.6433
O ×1 at 0.7376 0.8495 0.8970
O ×1 at 0.2382 0.8550 0.4053
O ×1 at 0.9772 0.8521 0.1441
Volume 140.0 Å³ per formula unit, formation energy -3.075 eV/atom

---

NaTi8O13
Space group R-3 (No. 148), 66 atoms in the conventional cell
Cell: a = 7.710 Å, c = 13.961 Å
Na ×3 at 0.0000 0.0000 0.5000
Ti ×18 at 0.4626 0.3640 0.4137
Ti ×6 at 0.0000 0.0000 0.7290
O ×3 at 0.3333 0.6667 0.6667
O ×18 at 0.0739 0.2371 0.6607
O ×18 at 0.3015 0.4510 0.4952
Volume 239.5 Å³ per formula unit, formation energy -3.071 eV/atom

---

Na2Ti2O5
Space group P2_1/c (No. 14), 72 atoms in the conventional cell
Cell: a = 5.356 Å, b = 23.507 Å, c = 8.849 Å, β = 90.49 °
Na ×4 at 0.8139 0.7421 0.4833
Na ×4 at 0.7648 0.2767 0.2832
Na ×4 at 0.7386 0.5299 0.0922
Na ×4 at 0.6782 0.0145 0.1727
Ti ×4 at 0.8478 0.5894 0.4562
Ti ×4 at 0.7892 0.1173 0.4856
Ti ×4 at 0.7073 0.8645 0.2980
Ti ×4 at 0.6521 0.1616 0.1388
O ×4 at 0.8697 0.8851 0.4756
O ×4 at 0.8118 0.0975 0.0706
O ×4 at 0.8011 0.7974 0.2413
O ×4 at 0.7683 0.9207 0.1582
O ×4 at 0.7479 0.5318 0.3533
O ×4 at 0.7532 0.2220 0.0479
O ×4 at 0.7250 0.1717 0.3410
O ×4 at 0.7017 0.0492 0.4283
O ×4 at 0.6889 0.6549 0.3922
O ×4 at 0.6305 0.3609 0.1605
Volume 139.3 Å³ per formula unit, formation energy -2.795 eV/atom